Crystal structure (calculated, from a machine-learned potential, ±0.03 eV/atom)

### BaYFe4O7
Space group Cc (No. 9), 52 atoms in the conventional cell
Cell: a = 6.184 Å, b = 11.112 Å, c = 10.376 Å, β = 91.04 °
Ba ×4 at 0.5133 0.8395 0.4992; neighbours 11 O at 2.67–3.62 Å
Y ×4 at 0.5043 0.8316 0.1169; neighbours 6 O at 2.25–2.28 Å
Fe ×4 at 0.4802 0.6723 0.8142; neighbours 4 O at 1.95–2.03 Å
Fe ×4 at 0.7643 0.5767 0.3072; neighbours 4 O at 1.88–1.91 Å
Fe ×4 at 0.2451 0.6122 0.3133; neighbours 4 O at 1.94–2.09 Å
Fe ×4 at 0.5046 0.5047 0.5597; neighbours 4 O at 1.94–2.03 Å
O ×4 at 0.4646 0.6600 0.0012; neighbours 2 Fe at 1.94 Å, 1 Y at 2.26 Å, 2 Ba at 2.79–3.39 Å
O ×4 at 0.7916 0.5533 0.4859; neighbours 2 Fe at 1.88–2.02 Å, 1 Y at 2.27 Å, 2 Ba at 2.75–3.62 Å
O ×4 at 0.3006 0.6301 0.4975; neighbours 2 Fe at 1.95–1.98 Å, 1 Y at 2.27 Å, 1 Ba at 2.67 Å
O ×4 at 0.4988 0.5017 0.2555; neighbours 4 Fe at 1.91–2.09 Å
O ×4 at 0.5111 0.9936 0.7329; neighbours 2 Fe at 1.89–2.03 Å, 1 Y at 2.28 Å, 2 Ba at 2.97–3.33 Å
O ×4 at 0.2091 0.7575 0.2122; neighbours 2 Fe at 1.94 Å, 1 Y at 2.25 Å, 2 Ba at 2.72–3.61 Å
O ×4 at 0.7122 0.7413 0.2703; neighbours 2 Fe at 1.89–1.96 Å, 1 Y at 2.26 Å, 2 Ba at 2.91–3.52 Å
Volume 178.2 Å³ per formula unit, formation energy -2.220 eV/atom